# Crystal structures (calculated, machine-learned potential, ±0.03 eV per atom)

### NdEu2SbO6
Space group Fm-3m (No. 225), 40 atoms in the conventional cell
Cell: a = 8.413 Å
Nd ×4 at 0.5000 0.5000 0.5000; neighbours 6 O at 2.25 Å
Eu ×8 at 0.7500 0.2500 0.2500; neighbours 12 O at 2.98 Å
Sb ×4 at 0.0000 0.0000 0.0000; neighbours 6 O at 1.96 Å
O ×24 at 0.7673 0.0000 0.0000; neighbours 1 Sb at 1.96 Å, 1 Nd at 2.25 Å, 4 Eu at 2.98 Å
Volume 148.9 Å³ per formula unit, formation energy -28.61 eV per formula unit
Same arrangement of atoms: Rb2LiHoCl6, CsK2AlBr6, Cs2NaGdCl6, Sr2CrTaO6

---

### NdEuZrTiO6
Space group F-43m (No. 216), 40 atoms in the conventional cell
Cell: a = 8.001 Å
Nd ×4 at 0.5000 0.5000 0.5000; neighbours 12 O at 2.83 Å
Eu ×4 at 0.0000 0.0000 0.0000; neighbours 12 O at 2.83 Å
Zr ×4 at 0.7500 0.2500 0.2500; neighbours 6 O at 2.05 Å
Ti ×4 at 0.2500 0.2500 0.2500; neighbours 6 O at 1.95 Å
O ×24 at 0.4934 0.2500 0.2500; neighbours 1 Ti at 1.95 Å, 1 Zr at 2.05 Å, 2 Eu at 2.83 Å, 2 Nd at 2.83 Å
Volume 128.0 Å³ per formula unit, formation energy -34.53 eV per formula unit
Same arrangement of atoms: KInHfWO6, KNdHfSnO6, NaPrZrVO6, BaCaNiCeO6

---

### NdEuZrVO6
Space group F-43m (No. 216), 40 atoms in the conventional cell
Cell: a = 7.970 Å
Nd ×4 at 0.7500 0.7500 0.2500; neighbours 12 O at 2.82 Å
Eu ×4 at 0.7500 0.2500 0.2500; neighbours 12 O at 2.82 Å
Zr ×4 at 0.0000 0.5000 0.5000; neighbours 6 O at 2.04 Å
V ×4 at 0.5000 0.0000 0.0000; neighbours 6 O at 1.95 Å
O ×24 at 0.7555 0.0000 0.5000; neighbours 1 V at 1.95 Å, 1 Zr at 2.04 Å, 2 Nd at 2.82 Å, 2 Eu at 2.82 Å
Volume 126.6 Å³ per formula unit, formation energy -33.07 eV per formula unit
Same arrangement of atoms: NaSrPrWO6, BaCaCrBiO6, BaYInWO6, NaEuDySbO6